# TiH2 polymorphs (calculated, ±7 meV/atom)

A) Fm-3m, 21.2 Å³ per formula unit, energy above the lowest 0 meV/atom; a = 4.396 Å
   Ti (0.000, 0.000, 0.500): 8 H at 1.90 Å
   H (0.750, 0.750, 0.750): 4 Ti at 1.90 Å
B) P4/nmm, 20.5 Å³ per formula unit, energy above the lowest 108 meV/atom; a = 2.913 Å, c = 4.824 Å; origin choice 2
   Ti (0.250, 0.250, 0.264): 9 H at 1.88–2.10 Å
   H (0.250, 0.750, 0.000): 4 Ti at 1.93 Å
   H (0.750, 0.750, 0.346): 5 Ti at 1.88–2.10 Å
C) I4/mmm, 21.2 Å³ per formula unit, energy above the lowest 0 meV/atom; a = 3.116 Å, c = 4.377 Å
   Ti (0.500, 0.500, 0.500): 8 H at 1.90 Å
   H (0.500, 0.000, 0.250): 4 Ti at 1.90 Å

---

# TiH8N2F6 polymorphs (±11 kJ/mol)

A) P-1, 140.5 Å³ per formula unit, energy above the lowest 0.0 kJ/mol
   Ti: 6 F at 1.85–1.88 Å
   H: 1 N at 1.02 Å
   N: 4 H at 1.02 Å
   F: 1 Ti at 1.85–1.88 Å

B) P-3m1, 139.2 Å³ per formula unit, energy above the lowest 10.6 kJ/mol
   Ti: 6 F at 1.87 Å
   H: 1 N at 1.02 Å
   N: 4 H at 1.02 Å
   F: 1 Ti at 1.87 Å

C) P-3m1, 139.4 Å³ per formula unit, energy above the lowest 0.8 kJ/mol
   Ti: 6 F at 1.86 Å
   H: 1 N at 1.02 Å
   N: 4 H at 1.02 Å
   F: 1 Ti at 1.86 Å

---

# KMg14TiO16 polymorphs (±7 meV/atom)

A) Pmmm, 312.3 Å³ per formula unit, relative energy 0 meV/atom; a = 4.319 Å, b = 8.484 Å, c = 8.523 Å
   K: 6 O at 2.16–2.35 Å
   Mg: 6 O at 1.92–2.21 Å
   Ti: 6 O at 1.90–2.16 Å
   O: 4 to 6 Mg at 1.92–2.21 Å, 0 to 2 Ti at 1.90–2.16 Å, 0 to 2 K at 2.16–2.35 Å

B) Pmmm, 312.2 Å³ per formula unit, relative energy 14 meV/atom; a = 4.320 Å, b = 8.478 Å, c = 8.523 Å
   K: 6 O at 2.16–2.35 Å
   Mg: 6 O at 1.91–2.24 Å
   Ti: 6 O at 1.99–2.16 Å
   O: 0 to 2 Ti at 1.99–2.16 Å, 4 to 6 Mg at 1.91–2.24 Å, 0 to 2 K at 2.16–2.35 Å

---

# Relaxed crystal structures (±1.5 kcal/mol per atom)

K2TiF6
Space group P-3m1 (No. 164), 9 atoms in the conventional cell
Cell: a = 5.662 Å, c = 4.575 Å
K ×2 at 0.3333 0.6667 0.6979
Ti ×1 at 0.0000 0.0000 0.0000
F ×6 at 0.3153 0.1576 0.7734
Volume 127.0 Å³ per formula unit, formation energy -715 kcal/mol

---

Ba2YI7
Space group C2/c (No. 15), 80 atoms in the conventional cell
Cell: a = 21.806 Å, b = 14.180 Å, c = 13.450 Å, β = 124.52 °
Ba ×8 at 0.0746 0.1820 0.5515
Ba ×8 at 0.8788 0.4375 0.4700
Y ×8 at 0.6745 0.3492 0.6790
I ×8 at 0.9188 0.3011 0.2988
I ×8 at 0.5659 0.5263 0.1873
I ×8 at 0.7276 0.2893 0.3437
I ×8 at 0.7969 0.6556 0.4448
I ×8 at 0.7257 0.5216 0.6228
I ×8 at 0.9265 0.1948 0.5821
I ×8 at 0.9348 0.4121 0.8295
Volume 428.4 Å³ per formula unit, formation energy -431 kcal/mol

---

PrGdTiVO6
Space group P-1 (No. 2), 40 atoms in the conventional cell
Cell: a = 7.714 Å, b = 7.800 Å, c = 7.800 Å, α = 92.43 °, β = 90.23 °, γ = 90.24 °
Pr ×2 at 0.7495 0.2717 0.2154
Pr ×2 at 0.2502 0.2159 0.7728
Gd ×2 at 0.2513 0.7097 0.2731
Gd ×2 at 0.7523 0.7745 0.7110
Ti ×1 at 0.0000 0.5000 0.5000
Ti ×1 at 0.5000 0.0000 0.5000
Ti ×1 at 0.0000 0.0000 0.0000
Ti ×1 at 0.5000 0.5000 0.0000
V ×1 at 0.5000 0.0000 0.0000
V ×1 at 0.0000 0.5000 0.0000
V ×1 at 0.5000 0.5000 0.5000
V ×1 at 0.0000 0.0000 0.5000
O ×2 at 0.4516 0.7433 0.0566
O ×2 at 0.0543 0.7605 0.0552
O ×2 at 0.5487 0.7565 0.4549
O ×2 at 0.9491 0.7402 0.4548
O ×2 at 0.7576 0.9320 0.9647
O ×2 at 0.7429 0.0356 0.5677
O ×2 at 0.7425 0.5304 0.0623
O ×2 at 0.7569 0.4383 0.4702
O ×2 at 0.4494 0.9525 0.7403
O ×2 at 0.5546 0.5530 0.7605
O ×2 at 0.0460 0.9485 0.7572
O ×2 at 0.9496 0.5507 0.7441
Volume 117.2 Å³ per formula unit, formation energy -786 kcal/mol

---

CaCrP4O12
Space group C2/c (No. 15), 72 atoms in the conventional cell
Cell: a = 12.247 Å, b = 8.746 Å, c = 10.115 Å, β = 119.87 °
Ca ×4 at 0.5000 0.4567 0.2500
Cr ×4 at 0.2500 0.2500 0.0000
P ×8 at 0.8109 0.5047 0.2963
P ×8 at 0.4965 0.2230 0.5277
O ×8 at 0.9135 0.3769 0.3259
O ×8 at 0.3794 0.1122 0.4418
O ×8 at 0.7830 0.5868 0.1562
O ×8 at 0.2057 0.9310 0.3064
O ×8 at 0.5584 0.2467 0.4325
O ×8 at 0.4560 0.3590 0.5765
Volume 234.8 Å³ per formula unit, formation energy -1083 kcal/mol

---

CaMnTiP3O12
Space group Cc (No. 9), 72 atoms in the conventional cell
Cell: a = 14.825 Å, b = 8.475 Å, c = 8.847 Å, β = 125.39 °
Ca ×4 at 0.2496 0.7544 0.0060
Ti ×4 at 0.1044 0.7516 0.5579
Mn ×4 at 0.3957 0.2457 0.9403
P ×4 at 0.3535 0.8978 0.7522
P ×4 at 0.4984 0.4625 0.7394
P ×4 at 0.1457 0.3959 0.7515
O ×4 at 0.0418 0.6639 0.0755
O ×4 at 0.8428 0.6298 0.0759
O ×4 at 0.2616 0.8157 0.7544
O ×4 at 0.9358 0.9341 0.0692
O ×4 at 0.3439 0.0765 0.7665
O ×4 at 0.5866 0.3641 0.7419
O ×4 at 0.4165 0.3557 0.7379
O ×4 at 0.9630 0.6651 0.4257
O ×4 at 0.2426 0.3241 0.7587
O ×4 at 0.0650 0.9367 0.4196
O ×4 at 0.1532 0.5770 0.7512
O ×4 at 0.1501 0.6454 0.4262
Volume 226.5 Å³ per formula unit, formation energy -1153 kcal/mol

---

Ba6Ni5O15
Space group R32 (No. 155), 78 atoms in the conventional cell
Cell: a = 9.863 Å, c = 12.721 Å
Ba ×9 at 0.3356 0.0000 0.0000
Ba ×9 at 0.9814 0.6667 0.1667
Ni ×3 at 0.3333 0.6667 0.1667
Ni ×6 at 0.3333 0.6667 0.9561
Ni ×6 at 0.3333 0.6667 0.7616
O ×9 at 0.8119 0.4786 0.3333
O ×18 at 0.1817 0.5223 0.8527
O ×18 at 0.3232 0.5134 0.0431
Volume 357.2 Å³ per formula unit, formation energy -1225 kcal/mol

---

SnPbTe2
Space group R-3m (No. 166), 12 atoms in the conventional cell
Cell: a = 4.490 Å, c = 22.037 Å
Sn ×3 at 0.3333 0.6667 0.1667
Te ×6 at 0.6667 0.3333 0.0863
Pb ×3 at 0.6667 0.3333 0.3333
Volume 128.3 Å³ per formula unit, formation energy -30 kcal/mol

---

HoNp3
Space group I4/mmm (No. 139), 8 atoms in the conventional cell
Cell: a = 4.639 Å, c = 9.309 Å
Ho ×2 at 0.5000 0.5000 0.5000
Np ×4 at 0.5000 0.0000 0.7500
Np ×2 at 0.5000 0.5000 0.0000
Volume 100.2 Å³ per formula unit, formation energy 29 kcal/mol